Crystal structures of LiSrMg14 (computed, machine-learned potential, ±2 kcal/mol)

A) Amm2, 388.7 Å³ per formula unit, relative energy 0.5 kcal/mol; a = 10.496 Å, b = 6.400 Å, c = 11.572 Å
   Sr: 2 Li at 3.21 Å, 10 Mg at 3.29–3.39 Å
   Li: 8 Mg at 3.11–3.30 Å, 2 Sr at 3.21 Å
   Mg: 8 to 12 Mg at 3.11–3.39 Å, 0 to 1 Li at 3.11–3.30 Å, 0 to 2 Sr at 3.29–3.39 Å

B) P-6m2, 389.7 Å³ per formula unit, relative energy 0.0 kcal/mol; a = 6.576 Å, c = 10.408 Å
   Sr: 12 Mg at 3.29–3.34 Å
   Li: 12 Mg at 3.12–3.29 Å
   Mg: 10 to 12 Mg at 3.12–3.43 Å, 0 to 2 Li at 3.12–3.29 Å, 0 to 2 Sr at 3.29–3.34 Å

Relaxed crystal structures (±0.05 eV/atom)

LiSrMg6
Space group Amm2 (No. 38), 16 atoms in the conventional cell
Cell: a = 5.180 Å, b = 6.366 Å, c = 12.686 Å
Sr ×2 at 0.5000 0.5000 0.1925; neighbours 2 Li at 3.25 Å, 10 Mg at 3.35–3.64 Å
Li ×2 at 0.5000 0.0000 0.1400; neighbours 8 Mg at 3.09–3.33 Å, 2 Sr at 3.25 Å
Mg ×4 at 0.5000 0.2446 0.4328; neighbours 1 Li at 3.09 Å, 8 Mg at 3.11–3.43 Å, 2 Sr at 3.45–3.64 Å
Mg ×4 at 0.0000 0.7522 0.0702; neighbours 6 Mg at 3.10–3.38 Å, 2 Li at 3.16 Å, 2 Sr at 3.42 Å
Mg ×2 at 0.0000 0.0000 0.3054; neighbours 8 Mg at 3.26–3.43 Å, 2 Li at 3.33 Å
Mg ×2 at 0.0000 0.5000 0.3594; neighbours 8 Mg at 3.10–3.26 Å, 2 Sr at 3.35 Å
Volume 209.2 Å³ per formula unit, formation energy 0.052 eV/atom

Zn5Cr20Ga4Se40
Space group I-4 (No. 82), 138 atoms in the conventional cell
Cell: a = 16.548 Å, c = 10.468 Å
Zn ×8 at 0.5997 0.6996 0.2504; neighbours 4 Se at 2.43 Å
Zn ×2 at 0.5000 0.5000 0.5000; neighbours 4 Se at 2.46 Å
Cr ×8 at 0.1951 0.6506 0.1214; neighbours 6 Se at 2.48–2.59 Å
Cr ×8 at 0.2999 0.3501 0.6252; neighbours 6 Se at 2.51–2.55 Å
Cr ×8 at 0.8979 0.5509 0.6188; neighbours 6 Se at 2.49–2.58 Å
Cr ×8 at 0.4978 0.7530 0.6232; neighbours 6 Se at 2.49–2.56 Å
Cr ×8 at 0.5996 0.4502 0.1241; neighbours 6 Se at 2.51–2.55 Å
Ga ×8 at 0.4008 0.8013 0.0001; neighbours 4 Se at 2.42–2.44 Å
Se ×8 at 0.4923 0.2526 0.8661; neighbours 1 Ga at 2.43 Å, 3 Cr at 2.55 Å
Se ×8 at 0.0923 0.4538 0.8651; neighbours 1 Ga at 2.42 Å, 3 Cr at 2.55–2.58 Å
Se ×8 at 0.6933 0.6547 0.8677; neighbours 1 Ga at 2.44 Å, 3 Cr at 2.54–2.59 Å
Se ×8 at 0.7939 0.3539 0.3645; neighbours 1 Ga at 2.43 Å, 3 Cr at 2.55 Å
Se ×8 at 0.3910 0.5535 0.3647; neighbours 1 Zn at 2.46 Å, 3 Cr at 2.52–2.56 Å
Se ×8 at 0.5079 0.2468 0.3846; neighbours 1 Zn at 2.44 Å, 3 Cr at 2.50 Å
Se ×8 at 0.1048 0.4478 0.3814; neighbours 3 Cr at 2.48 Å
Se ×8 at 0.7068 0.6458 0.3857; neighbours 1 Zn at 2.44 Å, 3 Cr at 2.50 Å
Se ×8 at 0.8074 0.3459 0.8831; neighbours 1 Zn at 2.44 Å, 3 Cr at 2.50–2.52 Å
Se ×8 at 0.4079 0.5461 0.8840; neighbours 1 Zn at 2.43 Å, 3 Cr at 2.51 Å
Volume 1433.3 Å³ per formula unit, formation energy -0.759 eV/atom

CeIrGa
Space group Pnma (No. 62), 12 atoms in the conventional cell
Cell: a = 6.893 Å, b = 4.349 Å, c = 7.815 Å
Ce ×4 at 0.5277 0.2500 0.3103; neighbours 6 Ir at 2.86–3.74 Å, 6 Ga at 3.08–3.29 Å, 6 Ce at 3.57–4.35 Å
Ga ×4 at 0.6515 0.2500 0.9312; neighbours 4 Ir at 2.64–2.67 Å, 6 Ce at 3.08–3.29 Å
Ir ×4 at 0.7676 0.2500 0.6091; neighbours 4 Ga at 2.64–2.67 Å, 6 Ce at 2.86–3.74 Å
Volume 58.6 Å³ per formula unit, formation energy -0.873 eV/atom

Lu2CoCu
Space group Fm-3m (No. 225), 16 atoms in the conventional cell
Cell: a = 6.635 Å
Lu ×8 at 0.7500 0.7500 0.2500; neighbours 4 Co at 2.87 Å, 4 Cu at 2.87 Å, 6 Lu at 3.32 Å
Co ×4 at 0.0000 0.5000 0.0000; neighbours 8 Lu at 2.87 Å, 6 Cu at 3.32 Å
Cu ×4 at 0.5000 0.5000 0.0000; neighbours 8 Lu at 2.87 Å, 6 Co at 3.32 Å
Volume 73.0 Å³ per formula unit, formation energy -0.248 eV/atom
Same arrangement of atoms: LiZrIr2, TiTc2Al, CaPuRh2, Pd2CdIn

Pr2OsP2O
Space group Cm (No. 8), 12 atoms in the conventional cell
Cell: a = 14.632 Å, b = 4.035 Å, c = 4.113 Å, β = 104.34 °
Pr ×2 at 0.4584 0.5000 0.8853; neighbours 2 O at 2.33 Å, 2 Os at 2.96–3.13 Å, 5 P at 3.05–3.38 Å
Pr ×2 at 0.2801 0.0000 0.2070; neighbours 2 O at 2.39–2.57 Å, 5 P at 2.99–3.79 Å, 2 Os at 3.08–3.12 Å
P ×2 at 0.2198 0.5000 0.6579; neighbours 1 P at 2.47 Å, 2 Os at 2.49 Å, 5 Pr at 2.99–3.38 Å
P ×2 at 0.5472 0.0000 0.4264; neighbours 2 Os at 2.26 Å, 1 P at 2.47 Å, 5 Pr at 3.05–3.79 Å
Os ×2 at 0.6167 0.5000 0.5557; neighbours 4 P at 2.26–2.49 Å, 4 Pr at 2.96–3.13 Å
O ×2 at 0.3777 0.0000 0.7678; neighbours 4 Pr at 2.33–2.57 Å
Volume 117.6 Å³ per formula unit, formation energy -1.398 eV/atom

Li7FeO6
Space group R3 (No. 146), 42 atoms in the conventional cell
Cell: a = 5.441 Å, c = 13.655 Å
Li ×9 at 0.2703 0.2804 0.2275; neighbours 4 O at 1.87–2.01 Å
Li ×9 at 0.6126 0.6213 0.1098; neighbours 4 O at 1.87–2.01 Å
Li ×3 at 0.3333 0.6667 0.3218; neighbours 6 O at 2.02–2.33 Å
Fe ×3 at 0.0000 0.0000 0.0027; neighbours 6 O at 1.86–1.92 Å
O ×9 at 0.2829 0.2786 0.0807; neighbours 1 Fe at 1.86 Å, 5 Li at 1.87–2.33 Å
O ×9 at 0.6296 0.6033 0.2563; neighbours 5 Li at 1.87–2.02 Å, 1 Fe at 1.92 Å
Volume 116.7 Å³ per formula unit, formation energy -1.868 eV/atom
Same arrangement of atoms: Li7NbO6, Li7TaO6, Li7SbO6